# Crystal structure (calculated, ±3 kJ/mol per atom)

Zr6CCl14
Space group Cmce (No. 64), 84 atoms in the conventional cell
Cell: a = 13.950 Å, b = 12.502 Å, c = 11.416 Å
Zr ×8 at 0.5000 0.8516 0.3919
Zr ×16 at 0.3832 0.9291 0.6170
C ×4 at 0.5000 0.0000 0.5000
Cl ×8 at 0.2536 0.0000 0.0000
Cl ×8 at 0.5000 0.6583 0.2643
Cl ×8 at 0.7500 0.1560 0.2500
Cl ×16 at 0.8750 0.9120 0.2514
Cl ×16 at 0.3748 0.2456 0.4918
Volume 497.8 Å³ per formula unit, formation energy -4129 kJ/mol